Polymorphs of Cs3LaO3 (calculated, from a machine-learned potential, ±7 meV/atom)

a) C2/m, 195.8 Å³ per formula unit, energy above the lowest 20 meV/atom; a = 8.047 Å, b = 12.820 Å, c = 7.683 Å, β = 98.8 °
   Cs (0.353, 0.000, 0.643): 5 O at 2.74–3.38 Å
   Cs (0.500, 0.291, 0.500): 6 O at 2.85–3.79 Å
   Cs (0.500, 0.243, 0.000): 6 O at 3.00–3.63 Å
   La (0.185, 0.000, 0.156): 4 O at 2.23–2.34 Å
   O (0.104, 0.000, 0.850): 2 La at 2.32–2.34 Å, 5 Cs at 2.74–3.79 Å
   O (0.320, 0.858, 0.269): 1 La at 2.23 Å, 6 Cs at 2.85–3.45 Å

b) P2_1/c, 194.5 Å³ per formula unit, energy above the lowest 0 meV/atom; a = 8.149 Å, b = 7.640 Å, c = 12.512 Å, β = 93.1 °
   Cs (0.650, 0.846, 0.075): 4 O at 2.88–3.16 Å
   Cs (0.071, 0.136, 0.169): 6 O at 2.87–3.92 Å
   Cs (0.612, 0.317, 0.189): 5 O at 2.82–3.73 Å
   La (0.161, 0.602, 0.075): 4 O at 2.21–2.36 Å
   O (0.262, 0.874, 0.069): 1 La at 2.23 Å, 6 Cs at 2.87–3.92 Å
   O (0.878, 0.545, 0.090): 2 La at 2.35 Å, 4 Cs at 2.96–3.61 Å
   O (0.293, 0.455, 0.205): 1 La at 2.21 Å, 5 Cs at 2.82–3.70 Å

Polymorphs of Cs3Sb2Cl9

A) P-3m1, 444.2 Å³ per formula unit, relative energy 2 meV/atom
   Cs: 12 Cl at 3.68–3.84 Å
   Sb: 6 Cl at 2.49–2.79 Å
   Cl: 1 to 2 Sb at 2.49–2.79 Å, 4 Cs at 3.68–3.84 Å
B) Pnma, 439.1 Å³ per formula unit, relative energy 0 meV/atom
   Cs: 12 Cl at 3.59–3.91 Å
   Sb: 6 Cl at 2.45–2.85 Å
   Cl: 1 to 2 Sb at 2.45–2.85 Å, 4 Cs at 3.59–3.91 Å